Crystal structures of CeCuIn (computed, from a machine-learned potential, ±0.5 kcal/mol)

1) P-6m2, 69.8 Å³ per formula unit, energy above the lowest 3.3 kcal/mol; a = 4.691 Å, c = 3.663 Å
   Ce (0.667, 0.333, 0.500): 6 In at 3.27 Å, 6 Cu at 3.27 Å, 8 Ce at 3.66–4.69 Å
   In (0.333, 0.667, 0.000): 3 Cu at 2.71 Å, 6 Ce at 3.27 Å
   Cu (0.000, 0.000, 0.000): 3 In at 2.71 Å, 6 Ce at 3.27 Å
2) P-62m, 67.0 Å³ per formula unit, energy above the lowest 0.0 kcal/mol; a = 7.403 Å, c = 4.235 Å
   Ce (0.000, 0.581, 0.500): 5 Cu at 3.07–3.10 Å, 6 In at 3.28–3.43 Å, 6 Ce at 3.84–4.23 Å
   In (0.758, 0.758, 0.000): 4 Cu at 2.78–2.86 Å, 2 In at 3.11 Å, 6 Ce at 3.28–3.43 Å
   Cu (0.333, 0.667, 0.000): 3 In at 2.86 Å, 6 Ce at 3.07 Å
   Cu (0.000, 0.000, 0.500): 6 In at 2.78 Å, 3 Ce at 3.10 Å
3) P6_3/mmc, 69.3 Å³ per formula unit, energy above the lowest 4.1 kcal/mol; a = 4.686 Å, c = 7.282 Å
   Ce (0.000, 0.000, 0.500): 6 Cu at 3.26 Å, 6 In at 3.26 Å, 8 Ce at 3.64–4.69 Å
   In (0.333, 0.667, 0.750): 3 Cu at 2.71 Å, 6 Ce at 3.26 Å
   Cu (0.333, 0.667, 0.250): 3 In at 2.71 Å, 6 Ce at 3.26 Å


Crystal structures of CeCuSi2 (±7 meV/atom)

a) P2_1/m, 71.6 Å³ per formula unit, relative energy 0 meV/atom; a = 4.202 Å, b = 4.032 Å, c = 8.696 Å, β = 103.6 °
   Ce (0.099, 0.250, 0.707): 10 Si at 3.12–3.35 Å, 5 Cu at 3.13–3.74 Å, 6 Ce at 4.03–4.20 Å
   Cu (0.340, 0.250, 0.149): 5 Si at 2.35–2.43 Å, 5 Ce at 3.13–3.74 Å
   Si (0.769, 0.250, 0.004): 4 Cu at 2.40–2.43 Å, 4 Ce at 3.17–3.35 Å
   Si (0.463, 0.250, 0.426): 1 Cu at 2.35 Å, 2 Si at 2.37 Å, 6 Ce at 3.12–3.17 Å

b) Cmcm, 71.6 Å³ per formula unit, relative energy 0 meV/atom; a = 4.199 Å, b = 16.894 Å, c = 4.038 Å
   Ce (0.000, 0.104, 0.750): 10 Si at 3.12–3.27 Å, 5 Cu at 3.16–3.73 Å, 6 Ce at 4.04–4.20 Å
   Cu (0.000, 0.324, 0.750): 5 Si at 2.34–2.43 Å, 5 Ce at 3.16–3.73 Å
   Si (0.000, 0.463, 0.750): 1 Cu at 2.34 Å, 2 Si at 2.37 Å, 6 Ce at 3.12–3.17 Å
   Si (0.500, 0.252, 0.750): 4 Cu at 2.39–2.43 Å, 4 Ce at 3.17–3.27 Å


Crystal structures of CeEr (±0.3 kcal/mol)

1) R3m, 61.9 Å³ per formula unit, energy above the lowest 0.0 kcal/mol; a = 3.524 Å, c = 51.804 Å
   Ce (0.000, 0.000, 0.002): 3 Er at 3.50 Å, 12 Ce at 3.52–5.05 Å
   Ce (0.333, 0.667, 0.166): 6 Er at 3.51 Å, 6 Ce at 3.52 Å
   Ce (0.333, 0.667, 0.277): 12 Ce at 3.52–5.05 Å, 3 Er at 3.54 Å
   Er (0.000, 0.000, 0.111): 9 Er at 3.45–3.52 Å, 3 Ce at 3.52 Å
   Er (0.667, 0.333, 0.221): 6 Ce at 3.51–3.54 Å, 6 Er at 3.52 Å
   Er (0.333, 0.667, 0.057): 9 Er at 3.45–3.52 Å, 3 Ce at 3.50 Å
2) P-6m2, 62.6 Å³ per formula unit, energy above the lowest 1.3 kcal/mol; a = 3.515 Å, c = 5.848 Å
   Ce (0.333, 0.667, 0.000): 6 Ce at 3.52 Å, 6 Er at 3.56 Å
   Er (0.000, 0.000, 0.500): 6 Er at 3.52 Å, 6 Ce at 3.56 Å


Crystal structures of CeEu2WO6 (±1.5 kcal/mol)

a) P2_1/c, 144.2 Å³ per formula unit, energy above the lowest 0.0 kcal/mol; a = 5.843 Å, b = 5.980 Å, c = 10.048 Å, β = 124.8 °
   Ce (0.000, 0.000, 0.500): 6 O at 2.32–2.36 Å
   Eu (0.268, 0.047, 0.251): 8 O at 2.49–3.02 Å
   W (0.500, 0.000, 0.000): 6 O at 1.95–2.01 Å
   O (0.279, 0.808, 0.051): 1 W at 2.00 Å, 1 Ce at 2.32 Å, 3 Eu at 2.50–3.02 Å
   O (0.626, 0.771, 0.441): 1 W at 2.01 Å, 1 Ce at 2.35 Å, 3 Eu at 2.49–3.00 Å
   O (0.823, 0.968, 0.223): 1 W at 1.95 Å, 1 Ce at 2.36 Å, 2 Eu at 2.49–2.62 Å
b) Fm-3m, 149.8 Å³ per formula unit, energy above the lowest 25.4 kcal/mol; a = 8.431 Å
   Ce (0.500, 0.500, 0.000): 6 O at 2.27 Å
   Eu (0.750, 0.250, 0.750): 12 O at 2.99 Å
   W (0.500, 0.000, 0.000): 6 O at 1.95 Å
   O (0.269, 0.000, 0.000): 1 W at 1.95 Å, 1 Ce at 2.27 Å, 4 Eu at 2.99 Å


Crystal structures of CeEu2ZrO6

A) Fm-3m, 153.5 Å³ per formula unit, energy above the lowest 30.5 kcal/mol; a = 8.500 Å
   Ce (0.000, 0.500, 0.500): 6 O at 2.19 Å
   Eu (0.750, 0.250, 0.750): 12 O at 3.01 Å
   Zr (0.500, 0.000, 0.000): 6 O at 2.06 Å
   O (0.757, 0.000, 0.500): 1 Zr at 2.06 Å, 1 Ce at 2.19 Å, 4 Eu at 3.01 Å

B) P2_1/c, 145.8 Å³ per formula unit, energy above the lowest 0.0 kcal/mol; a = 5.849 Å, b = 5.981 Å, c = 10.169 Å, β = 124.9 °
   Ce (0.000, 0.000, 0.500): 6 O at 2.24 Å
   Eu (0.262, 0.045, 0.250): 8 O at 2.46–2.99 Å
   Zr (0.500, 0.000, 0.000): 6 O at 2.10 Å
   O (0.840, 0.964, 0.241): 1 Zr at 2.10 Å, 1 Ce at 2.24 Å, 2 Eu at 2.46–2.59 Å
   O (0.265, 0.802, 0.052): 1 Zr at 2.10 Å, 1 Ce at 2.24 Å, 3 Eu at 2.49–2.98 Å
   O (0.640, 0.787, 0.446): 1 Zr at 2.11 Å, 1 Ce at 2.24 Å, 3 Eu at 2.49–2.99 Å


Crystal structures of CeF3 (±3 kJ/mol)

1) P-3, 52.4 Å³ per formula unit, energy above the lowest 0.0 kJ/mol
   Ce: 11 F at 2.38–3.05 Å
   F: 4 Ce at 2.42–3.05 Å
   F: 4 Ce at 2.42–2.93 Å
   F: 3 Ce at 2.42 Å
   F: 3 Ce at 2.38 Å
   F: 3 Ce at 2.38 Å
2) P-3c1, 52.4 Å³ per formula unit, energy above the lowest 0.0 kJ/mol
   Ce: 11 F at 2.38–3.00 Å
   F: 4 Ce at 2.42–3.00 Å
   F: 3 Ce at 2.38 Å
   F: 3 Ce at 2.43 Å
3) P6_3/mmc, 52.6 Å³ per formula unit, energy above the lowest 8.8 kJ/mol
   Ce: 11 F at 2.36–2.67 Å
   F: 4 Ce at 2.39–2.67 Å
   F: 3 Ce at 2.36 Å